Crystal structure (calculated, from a machine-learned potential, ±0.05 eV/atom)

### Nd2Ir3Si3
Space group P4/mmm (No. 123), 8 atoms in the conventional cell
Cell: a = 3.033 Å, c = 14.404 Å
Nd ×2 at 0.0000 0.0000 0.7507
Si ×2 at 0.5000 0.5000 0.4032
Si ×1 at 0.0000 0.0000 0.0000
Ir ×2 at 0.5000 0.5000 0.0969
Ir ×1 at 0.0000 0.0000 0.5000
Volume 132.5 Å³ per formula unit, formation energy −0.465 eV/atom
Same arrangement of atoms: Tb2Ir3Si3, Tb2Ir3Ge3, Y2Ir3Si3, Dy2Ir3Si3